Isostructural Cs2RPrCl6, R = Cu, Ag and Au, Fm-3m (No. 225) (computed, machine-learned potential, ±3 kJ/mol per atom)

compound    a (Å)   volume per formula unit (Å³)  R–Cl distance (Å)  formation energy (kJ/mol)
Cs2CuPrCl6  10.504  289.7                         2.55               -2084
Cs2AgPrCl6  10.790  314.1                         2.70               -2083
Cs2AuPrCl6  10.796  314.6                         2.70               -1902

Isostructural Z2AgPrI6, Z = K, Rb and Cs, Fm-3m (No. 225)

| compound | a (Å) | formation energy from the elements (kJ/mol) |
| --- | --- | --- |
| K2AgPrI6 | 12.024 | -1258 |
| Rb2AgPrI6 | 12.037 | -1313 |
| Cs2AgPrI6 | 12.063 | -1389 |

Isostructural Cs2AgSbX6, X = F, Cl, Br and I, Fm-3m (No. 225) (±0.03 eV/atom)

compound	a (Å)	volume per formula unit (Å³)	shortest distance from X (Å)	energy of formation (eV/atom)
Cs2AgSbF6	9.207	195.1	2.18	-2.384
Cs2AgSbCl6	10.593	297.2	2.62	-1.511
Cs2AgSbBr6	11.080	340.1	2.76	-1.230
Cs2AgSbI6	11.822	413.0	2.94	-0.931